## Relaxed crystal structure (calculated, ±0.7 kcal/mol per atom)

K2MnP2S6
Space group P2_1/c (No. 14), 22 atoms in the conventional cell
Cell: a = 6.195 Å, b = 12.079 Å, c = 8.483 Å, β = 122.93 °
K ×4 at 0.3159 0.3116 0.5326; neighbours 10 S at 3.19–4.00 Å
Mn ×2 at 0.0000 0.0000 0.5000; neighbours 6 S at 2.62–2.68 Å
P ×4 at 0.3486 0.5339 0.8623; neighbours 3 S at 2.01 Å, 1 P at 2.21 Å
S ×4 at 0.5373 0.5622 0.7338; neighbours 1 P at 2.01 Å, 1 Mn at 2.62 Å, 3 K at 3.24–3.45 Å
S ×4 at 0.9277 0.5834 0.2535; neighbours 1 P at 2.02 Å, 1 Mn at 2.62 Å, 3 K at 3.19–4.00 Å
S ×4 at 0.7899 0.3322 0.0777; neighbours 1 P at 2.02 Å, 1 Mn at 2.68 Å, 4 K at 3.25–3.91 Å
Volume 266.4 Å³ per formula unit, formation energy -238 kcal/mol